Relaxed crystal structures (computed, ±1.2 kcal/mol per atom)

Ti2H2O3
Space group C2/m (No. 12), 14 atoms in the conventional cell
Cell: a = 5.159 Å, b = 3.302 Å, c = 8.986 Å, β = 91.59 °
Ti ×4; neighbours 6 O at 2.10–2.17 Å, 3 Ti at 2.58–2.88 Å
H ×4; neighbours 1 O at 0.97 Å
O ×4; neighbours 1 H at 0.97 Å, 3 Ti at 2.10–2.17 Å
O ×2; neighbours 6 Ti at 2.10–2.11 Å
Volume 76.5 Å³ per formula unit, formation energy -305 kcal/mol

---

LiMnP2O7
Space group Cc (No. 9), 44 atoms in the conventional cell
Cell: a = 13.733 Å, b = 4.668 Å, c = 8.290 Å, β = 100.50 °
Li ×4; neighbours 4 O at 1.86–2.34 Å
Mn ×4; neighbours 4 O at 1.85–1.89 Å
P ×4; neighbours 4 O at 1.46–1.64 Å
P ×4; neighbours 4 O at 1.46–1.65 Å
O ×4; neighbours 1 P at 1.54 Å, 1 Mn at 1.89 Å, 1 Li at 2.08 Å
O ×4; neighbours 1 P at 1.54 Å, 1 Mn at 1.88 Å, 1 Li at 2.34 Å
O ×4; neighbours 1 P at 1.46 Å, 1 Li at 1.88 Å
O ×4; neighbours 1 P at 1.46 Å, 1 Li at 1.86 Å
O ×4; neighbours 2 P at 1.64 Å
O ×4; neighbours 1 P at 1.53 Å, 1 Mn at 1.85 Å
O ×4; neighbours 1 P at 1.53 Å, 1 Mn at 1.85 Å
Volume 130.6 Å³ per formula unit, formation energy -607 kcal/mol